Reactions of Ga2O3 with oxides of the alkaline earth metals (computed, ±3 kcal/mol)

element	reaction	energy per formula unit of product (kcal/mol)
Be	BeO + Ga2O3 = BeGa2O4	4
Mg	MgO + Ga2O3 = MgGa2O4	−7
Ca	CaO + Ga2O3 = CaGa2O4	−8
Sr	SrO + Ga2O3 = SrGa2O4	−18
Ba	BaO + Ga2O3 = BaGa2O4	−26